Crystal structures (computed, ±0.03 eV/atom)

NaAuSe2
Space group P2_1/c (No. 14), 16 atoms in the conventional cell
Cell: a = 6.927 Å, b = 8.336 Å, c = 6.699 Å, β = 105.08 °
Na ×4 at 0.7697 0.1323 0.9868; neighbours 6 Se at 2.92–3.08 Å
Au ×4 at 0.7191 0.8694 0.5080; neighbours 4 Se at 2.45–2.50 Å
Se ×4 at 0.4808 0.5774 0.2138; neighbours 2 Au at 2.45 Å, 3 Na at 2.92–3.08 Å
Se ×4 at 0.9170 0.8331 0.2484; neighbours 2 Au at 2.48 Å, 3 Na at 2.94–3.07 Å
Volume 93.4 Å³ per formula unit, formation energy -0.537 eV/atom

---

Li2Cu4S3
Space group C2/c (No. 15), 36 atoms in the conventional cell
Cell: a = 11.062 Å, b = 9.056 Å, c = 6.088 Å, β = 117.60 °
Li ×8 at 0.8483 0.4433 0.8125; neighbours 4 S at 2.42–2.66 Å
Cu ×8 at 0.8646 0.2566 0.4013; neighbours 3 S at 2.26–2.42 Å
Cu ×8 at 0.8879 0.8617 0.5325; neighbours 3 S at 2.30–2.34 Å
S ×8 at 0.3177 0.5858 0.6215; neighbours 4 Cu at 2.26–2.42 Å, 2 Li at 2.42 Å
S ×4 at 0.0000 0.6498 0.7500; neighbours 4 Cu at 2.26–2.34 Å, 4 Li at 2.55–2.66 Å
Volume 135.1 Å³ per formula unit, formation energy -0.606 eV/atom

---

CoN4O10
Space group P2_1/c (No. 14), 60 atoms in the conventional cell
Cell: a = 9.205 Å, b = 9.515 Å, c = 13.161 Å, β = 128.86 °
Co ×4 at 0.6423 0.4855 0.9963; neighbours 1 N at 1.52 Å, 3 O at 1.78–2.03 Å
N ×4 at 0.7414 0.0669 0.4447; neighbours 1 Co at 1.52 Å
N ×4 at 0.2249 0.1225 0.9868; neighbours 1 O at 1.11 Å
N ×4 at 0.0730 0.1722 0.0868; neighbours 3 O at 1.22–1.35 Å
N ×4 at 0.8045 0.3405 0.7345; neighbours 2 O at 1.19 Å
O ×4 at 0.5170 0.3190 0.2455; neighbours 1 O at 1.21 Å
O ×4 at 0.8757 0.4541 0.7705; neighbours 1 N at 1.20 Å
O ×4 at 0.4612 0.3375 0.3065; neighbours 1 O at 1.21 Å
O ×4 at 0.2034 0.0820 0.1092; neighbours 1 N at 1.35 Å
O ×4 at 0.8632 0.2232 0.7589; neighbours 1 N at 1.19 Å
O ×4 at 0.3554 0.0746 0.0152; neighbours 1 N at 1.11 Å
O ×4 at 0.6992 0.8682 0.5996; neighbours 1 O at 1.47 Å, 1 Co at 1.78 Å
O ×4 at 0.0693 0.2893 0.0480; neighbours 1 N at 1.22 Å
O ×4 at 0.4965 0.6457 0.9959; neighbours 1 O at 1.47 Å, 2 Co at 1.83–2.03 Å
O ×4 at 0.9718 0.3729 0.6089; neighbours 1 N at 1.22 Å
Volume 224.4 Å³ per formula unit, formation energy 0.201 eV/atom

---

MgSn3P4O14
Space group P2_1 (No. 4), 44 atoms in the conventional cell
Cell: a = 9.072 Å, b = 7.118 Å, c = 9.749 Å, β = 101.16 °
Mg ×2 at 0.0929 0.0182 0.7965; neighbours 4 O at 1.92–2.00 Å
Sn ×2 at 0.2504 0.1864 0.2137; neighbours 4 O at 2.06–2.40 Å
Sn ×2 at 0.6755 0.9523 0.3850; neighbours 4 O at 2.09–2.76 Å
Sn ×2 at 0.5152 0.0266 0.7536; neighbours 3 O at 2.07–2.78 Å
P ×2 at 0.9501 0.9258 0.0510; neighbours 4 O at 1.49–1.58 Å
P ×2 at 0.0599 0.0563 0.4504; neighbours 4 O at 1.49–1.61 Å
P ×2 at 0.6911 0.1792 0.0821; neighbours 4 O at 1.51–1.59 Å
P ×2 at 0.2885 0.7942 0.4033; neighbours 4 O at 1.52–1.58 Å
O ×2 at 0.7189 0.3783 0.1337; neighbours 1 P at 1.51 Å, 1 Mg at 1.98 Å, 1 Sn at 2.78 Å
O ×2 at 0.2740 0.6236 0.3081; neighbours 1 P at 1.52 Å, 1 Sn at 2.22 Å
O ×2 at 0.0588 0.4012 0.1065; neighbours 1 P at 1.53 Å, 1 Mg at 2.00 Å, 1 Sn at 2.40 Å
O ×2 at 0.8940 0.5713 0.3944; neighbours 1 P at 1.49 Å, 1 Mg at 1.92 Å
O ×2 at 0.8841 0.7613 0.1125; neighbours 1 P at 1.49 Å, 1 Mg at 1.94 Å
O ×2 at 0.1310 0.2113 0.3747; neighbours 1 P at 1.54 Å, 1 Sn at 2.08 Å
O ×2 at 0.8533 0.1058 0.0697; neighbours 2 P at 1.58 Å
O ×2 at 0.1218 0.8590 0.4051; neighbours 2 P at 1.58–1.61 Å
O ×2 at 0.1058 0.5502 0.6076; neighbours 1 P at 1.50 Å, 1 Sn at 2.09 Å
O ×2 at 0.8902 0.4767 0.8795; neighbours 1 P at 1.52 Å, 1 Sn at 2.06 Å
O ×2 at 0.3661 0.7368 0.5505; neighbours 1 P at 1.53 Å, 1 Sn at 2.17 Å
O ×2 at 0.5919 0.1702 0.9379; neighbours 1 P at 1.52 Å, 1 Sn at 2.07 Å
O ×2 at 0.6338 0.4611 0.6502; neighbours 1 P at 1.52 Å, 2 Sn at 2.21–2.76 Å
O ×2 at 0.3750 0.5543 0.8195; neighbours 1 P at 1.51 Å, 1 Sn at 2.09 Å
Volume 308.8 Å³ per formula unit, formation energy -2.303 eV/atom

---

InAsO6
Space group Pbca (No. 61), 64 atoms in the conventional cell
Cell: a = 8.835 Å, b = 10.225 Å, c = 10.192 Å
In ×8 at 0.3830 0.7097 0.1096; neighbours 6 O at 2.06–2.54 Å
As ×8 at 0.0667 0.8818 0.1715; neighbours 4 O at 1.67–1.69 Å
O ×8 at 0.4848 0.5388 0.1726; neighbours 1 As at 1.67 Å, 1 In at 2.07 Å
O ×8 at 0.2399 0.8690 0.1054; neighbours 1 As at 1.68 Å, 1 In at 2.06 Å
O ×8 at 0.4387 0.7923 0.4127; neighbours 1 As at 1.69 Å, 1 In at 2.07 Å
O ×8 at 0.1501 0.5788 0.0457; neighbours 1 In at 2.54 Å
O ×8 at 0.2656 0.6559 0.3113; neighbours 1 In at 2.37 Å
O ×8 at 0.0681 0.8181 0.3237; neighbours 1 As at 1.68 Å, 1 In at 2.09 Å
Volume 115.1 Å³ per formula unit, formation energy -0.570 eV/atom

---

BaMgCo2NdO6
Space group P1 (No. 1), 11 atoms in the conventional cell
Cell: a = 3.404 Å, b = 6.094 Å, c = 7.559 Å, α = 91.50 °, β = 90.28 °, γ = 106.06 °
Ba ×1 at 0.2549 0.0002 0.5065; neighbours 9 O at 2.56–3.57 Å
Nd ×1 at 0.6746 0.8496 0.0186; neighbours 7 O at 2.24–2.57 Å
Mg ×1 at 0.4027 0.3097 0.9528; neighbours 6 O at 1.99–2.24 Å
Co ×1 at 0.9749 0.4585 0.6937; neighbours 4 O at 1.93–2.02 Å
Co ×1 at 0.0170 0.5270 0.2927; neighbours 4 O at 1.77–2.01 Å
O ×1 at 0.0130 0.5251 0.0513; neighbours 1 Co at 1.82 Å, 2 Mg at 2.23 Å, 2 Nd at 2.57 Å
O ×1 at 0.9126 0.3197 0.4584; neighbours 2 Co at 1.77–1.93 Å, 2 Ba at 2.56 Å
O ×1 at 0.5430 0.5941 0.7634; neighbours 2 Co at 1.94 Å, 1 Mg at 2.23 Å, 1 Nd at 2.41 Å, 2 Ba at 3.53–3.57 Å
O ×1 at 0.8225 0.1523 0.8098; neighbours 1 Co at 2.02 Å, 2 Mg at 2.20 Å, 1 Nd at 2.41 Å, 2 Ba at 2.95–2.99 Å
O ×1 at 0.6050 0.7041 0.3277; neighbours 2 Co at 2.01 Å, 1 Nd at 2.51 Å, 2 Ba at 2.75 Å
O ×1 at 0.2799 0.0597 0.1252; neighbours 1 Mg at 1.99 Å, 2 Nd at 2.24 Å, 1 Ba at 2.91 Å
Volume 150.6 Å³ per formula unit, formation energy -2.335 eV/atom

* * *

Crystal structures (±0.05 eV/atom)

Al6W5N16
Space group I-43m (No. 217), 54 atoms in the conventional cell
Cell: a = 8.977 Å
Al ×12 at 0.0000 0.7500 0.5000; neighbours 4 N at 1.87 Å
W ×8 at 0.7383 0.7383 0.2617; neighbours 4 N at 1.85 Å
W ×2 at 0.0000 0.0000 0.0000; neighbours 4 N at 1.85 Å
N ×8 at 0.6190 0.6190 0.3810; neighbours 2 W at 1.85 Å
N ×24 at 0.8513 0.8513 0.3948; neighbours 1 W at 1.87 Å, 2 Al at 1.87 Å
Volume 361.7 Å³ per formula unit, formation energy -0.583 eV/atom

---

Li2Te2O5
Space group P2_1/c (No. 14), 36 atoms in the conventional cell
Cell: a = 10.287 Å, b = 4.694 Å, c = 12.095 Å, β = 122.86 °
Li ×4 at 0.0763 0.1880 0.8256; neighbours 4 O at 1.94–2.03 Å
Li ×4 at 0.9253 0.2900 0.5114; neighbours 4 O at 1.96–2.01 Å
Te ×4 at 0.6959 0.1789 0.6236; neighbours 4 O at 1.85–2.31 Å
Te ×4 at 0.3042 0.1844 0.6509; neighbours 4 O at 1.85–2.23 Å
O ×4 at 0.3813 0.0097 0.5462; neighbours 2 Te at 1.97–2.00 Å
O ×4 at 0.2380 0.1759 0.2901; neighbours 2 Te at 1.89–2.23 Å, 1 Li at 2.03 Å
O ×4 at 0.8892 0.2281 0.1572; neighbours 1 Te at 1.85 Å, 3 Li at 1.94–1.99 Å
O ×4 at 0.7585 0.3240 0.8293; neighbours 2 Te at 1.87–2.31 Å, 1 Li at 2.00 Å
O ×4 at 0.1132 0.2870 0.5069; neighbours 1 Te at 1.85 Å, 3 Li at 1.96–2.02 Å
Volume 122.6 Å³ per formula unit, formation energy -1.609 eV/atom